## Relaxed crystal structures (calculated, machine-learned potential, ±0.03 eV per atom)

### TlBa2Cu2LaO7
Space group Pmm2 (No. 25), 13 atoms in the conventional cell
Cell: a = 3.893 Å, b = 12.548 Å, c = 3.925 Å
Ba ×2 at 0.0000 0.7953 0.5028
La ×1 at 0.0000 0.5000 0.5036
Tl ×1 at 0.5000 0.0000 0.0697
Cu ×2 at 0.5000 0.6405 0.0030
O ×2 at 0.5000 0.6253 0.5029
O ×2 at 0.0000 0.6244 0.0043
O ×2 at 0.5000 0.8357 0.9830
O ×1 at 0.0000 0.0000 0.3843
Volume 191.7 Å³ per formula unit, formation energy -27.46 eV per formula unit

### CeCl3O6
Space group P-1 (No. 2), 20 atoms in the conventional cell
Cell: a = 6.251 Å, b = 7.324 Å, c = 8.334 Å, α = 106.38 °, β = 103.71 °, γ = 90.31 °
Ce ×2 at 0.7201 0.4048 0.4367
Cl ×2 at 0.1430 0.1283 0.6506
Cl ×2 at 0.2541 0.1602 0.2121
Cl ×2 at 0.2874 0.6552 0.0605
O ×2 at 0.8880 0.1372 0.5866
O ×2 at 0.4878 0.0846 0.2752
O ×2 at 0.4770 0.6003 0.3921
O ×2 at 0.9638 0.6288 0.6298
O ×2 at 0.9418 0.2916 0.9627
O ×2 at 0.6103 0.3504 0.0847
Volume 177.3 Å³ per formula unit, formation energy -7.00 eV per formula unit